Crystal structures of BaH4P2O8 (computed, ±7 meV/atom)

A) Pccn, 169.2 Å³ per formula unit, relative energy 0 meV/atom; a = 7.816 Å, b = 10.174 Å, c = 8.512 Å
   Ba: 10 O at 2.65–3.26 Å
   P: 4 O at 1.49–1.58 Å
   H: 1 O at 0.99 Å
   O: 1 P at 1.49–1.58 Å, 1 to 2 Ba at 2.65–3.26 Å, 0 to 1 H at 0.99 Å
B) P1, 193.2 Å³ per formula unit, relative energy 41 meV/atom; a = 7.135 Å, b = 7.381 Å, c = 7.892 Å, α = 101.9 °, β = 96.0 °, γ = 105.4 °
   Ba: 9 O at 2.57–3.24 Å
   P: 4 O at 1.48–1.62 Å
   H: 1 O at 0.97–1.01 Å
   O: 0 to 1 H at 0.97–1.01 Å, 1 P at 1.48–1.62 Å, 0 to 2 Ba at 2.57–3.24 Å